Relaxed crystal structures (computed, from a machine-learned potential, ±0.05 eV/atom)

### Mn2ReAl
Space group Fm-3m (No. 225), 16 atoms in the conventional cell
Cell: a = 5.832 Å
Mn ×8 at 0.7500 0.7500 0.7500; neighbours 4 Re at 2.53 Å, 4 Al at 2.53 Å, 6 Mn at 2.92 Å
Al ×4 at 0.0000 0.0000 0.0000; neighbours 8 Mn at 2.53 Å, 6 Re at 2.92 Å
Re ×4 at 0.5000 0.5000 0.5000; neighbours 8 Mn at 2.53 Å, 6 Al at 2.92 Å
Volume 49.6 Å³ per formula unit, formation energy -0.133 eV/atom
Same arrangement of atoms: TiTaFe2, Li2PdTl, MgZrRh2, HfIr2Zn

### MnRh2Al
Space group Fm-3m (No. 225), 16 atoms in the conventional cell
Cell: a = 5.999 Å
Mn ×4 at 0.0000 0.5000 0.0000; neighbours 8 Rh at 2.60 Å, 6 Al at 3.00 Å
Al ×4 at 0.0000 0.0000 0.0000; neighbours 8 Rh at 2.60 Å, 6 Mn at 3.00 Å
Rh ×8 at 0.2500 0.2500 0.7500; neighbours 4 Al at 2.60 Å, 4 Mn at 2.60 Å, 6 Rh at 3.00 Å
Volume 54.0 Å³ per formula unit, formation energy -0.764 eV/atom
Same arrangement of atoms: YErAg2, Pd2CuZn, ScNi2Zn, NbRu2Al